# Relaxed crystal structure (calculated, machine-learned potential, ±1.2 kcal/mol per atom)

Be13Eu
Space group Fm-3c (No. 226), 112 atoms in the conventional cell
Cell: a = 10.216 Å
Eu ×8 at 0.2500 0.7500 0.7500; neighbours 24 Be at 3.01 Å
Be ×8 at 0.0000 0.5000 0.0000; neighbours 12 Be at 2.14 Å
Be ×96 at 0.8864 0.5000 0.1762; neighbours 10 Be at 2.14–2.32 Å, 2 Eu at 3.01 Å
Volume 133.3 Å³ per formula unit, formation energy -37 kcal/mol